Crystal structures (calculated, from a machine-learned potential, ±0.7 kcal/mol per atom)

Na7Ga2Sn2Si3P3O24
Space group P1 (No. 1), 123 atoms in the conventional cell
Cell: a = 8.807 Å, b = 8.831 Å, c = 21.553 Å, α = 90.20 °, β = 90.23 °, γ = 119.79 °
Na: neighbours 6 to 8 O at 2.29–3.04 Å
Ga: neighbours 6 O at 1.86–2.26 Å
Si: neighbours 4 O at 1.60–1.65 Å
Sn: neighbours 6 O at 1.97–2.12 Å
P: neighbours 4 O at 1.51–1.56 Å
O: neighbours 0 to 1 P at 1.51–1.56 Å, 0 to 1 Sn at 1.97–2.12 Å, 0 to 3 Na at 2.29–3.04 Å, 0 to 1 Si at 1.60–1.65 Å, 0 to 1 Ga at 1.86–2.26 Å
Volume 484.9 Å³ per formula unit, formation energy −2388 kcal/mol

Na3GaSnSiP2O12
Space group Cc (No. 9), 240 atoms in the conventional cell
Cell: a = 15.162 Å, b = 8.748 Å, c = 21.662 Å, β = 90.03 °
Na ×4 at 0.0035 0.0099 0.4982; neighbours 6 O at 2.34–2.55 Å
Na ×4 at 0.3346 0.0005 0.8295; neighbours 6 O at 2.36–2.50 Å
Na ×4 at 0.1572 0.4540 0.1629; neighbours 6 O at 2.31–2.69 Å
Na ×4 at 0.0021 0.6384 0.2447; neighbours 8 O at 2.31–2.92 Å
Na ×4 at 0.3139 0.6855 0.2412; neighbours 8 O at 2.37–2.96 Å
Na ×4 at 0.3314 0.6395 0.5742; neighbours 8 O at 2.39–2.91 Å
Na ×4 at 0.1530 0.2028 0.5976; neighbours 7 O at 2.32–2.69 Å
Na ×4 at 0.3525 0.6730 0.9214; neighbours 8 O at 2.28–2.93 Å
Na ×4 at 0.1693 0.1338 0.9086; neighbours 7 O at 2.32–2.72 Å
Ga ×4 at 0.0022 0.0058 0.3543; neighbours 6 O at 1.88–2.19 Å
Ga ×4 at 0.3281 0.0016 0.6852; neighbours 6 O at 1.89–2.13 Å
Ga ×4 at 0.1705 0.5044 0.0190; neighbours 6 O at 1.91–2.09 Å
Si ×4 at 0.1471 0.8611 0.2530; neighbours 4 O at 1.60–1.66 Å
Si ×4 at 0.3322 0.2989 0.5838; neighbours 4 O at 1.61–1.63 Å
Si ×4 at 0.3186 0.3522 0.9167; neighbours 4 O at 1.61–1.63 Å
Sn ×4 at 0.4988 0.4933 0.6481; neighbours 6 O at 1.95–2.11 Å
Sn ×4 at 0.3357 0.9950 0.9795; neighbours 6 O at 1.96–2.11 Å
Sn ×4 at 0.1660 0.5066 0.3146; neighbours 6 O at 1.96–2.05 Å
P ×4 at 0.3533 0.3493 0.2537; neighbours 4 O at 1.52–1.55 Å
P ×4 at 0.4998 0.7917 0.2503; neighbours 4 O at 1.51–1.54 Å
P ×4 at 0.1869 0.8569 0.5792; neighbours 4 O at 1.51–1.54 Å
P ×4 at 0.4796 0.8649 0.5884; neighbours 4 O at 1.51–1.56 Å
P ×4 at 0.0224 0.3561 0.9161; neighbours 4 O at 1.50–1.54 Å
P ×4 at 0.1637 0.7892 0.9225; neighbours 4 O at 1.51–1.56 Å
O ×4 at 0.4078 0.3778 0.3116; neighbours 1 P at 1.52 Å, 1 Ga at 2.04 Å, 2 Na at 2.56–2.92 Å
O ×4 at 0.4882 0.6796 0.3023; neighbours 1 P at 1.51 Å, 1 Ga at 1.90 Å, 1 Na at 2.96 Å
O ×4 at 0.0999 0.9164 0.3153; neighbours 1 Si at 1.60 Å, 1 Ga at 1.88 Å, 1 Na at 2.32 Å
O ×4 at 0.0824 0.1195 0.6936; neighbours 1 Si at 1.63 Å, 1 Sn at 1.95 Å, 2 Na at 2.45–2.68 Å
O ×4 at 0.0141 0.7900 0.6882; neighbours 1 P at 1.54 Å, 1 Sn at 1.99 Å
O ×4 at 0.3914 0.5615 0.6978; neighbours 1 P at 1.55 Å, 1 Sn at 2.04 Å, 2 Na at 2.63–2.91 Å
O ×4 at 0.2527 0.8783 0.6317; neighbours 1 P at 1.52 Å, 1 Ga at 1.95 Å, 1 Na at 2.71 Å
O ×4 at 0.3181 0.1883 0.6422; neighbours 1 Si at 1.61 Å, 1 Ga at 1.89 Å, 2 Na at 2.41–2.69 Å
O ×4 at 0.4387 0.9258 0.6476; neighbours 1 P at 1.52 Å, 1 Ga at 1.98 Å, 1 Na at 2.38 Å
O ×4 at 0.4168 0.1138 0.0335; neighbours 1 P at 1.54 Å, 1 Sn at 1.99 Å, 1 Na at 2.67 Å
O ×4 at 0.3432 0.7954 0.0199; neighbours 1 Si at 1.62 Å, 1 Sn at 1.96 Å, 1 Na at 2.39 Å
O ×4 at 0.2232 0.0756 0.0185; neighbours 1 P at 1.54 Å, 1 Sn at 2.03 Å, 1 Na at 2.57 Å
O ×4 at 0.0817 0.4184 0.9657; neighbours 1 P at 1.50 Å, 1 Ga at 1.93 Å
O ×4 at 0.1586 0.7115 0.9852; neighbours 1 P at 1.52 Å, 1 Ga at 1.96 Å, 1 Na at 2.55 Å
O ×4 at 0.2712 0.4308 0.9755; neighbours 1 Si at 1.62 Å, 1 Ga at 1.91 Å, 2 Na at 2.40–2.72 Å
O ×4 at 0.2573 0.6305 0.3550; neighbours 1 Si at 1.63 Å, 1 Sn at 1.96 Å, 2 Na at 2.66–2.72 Å
O ×4 at 0.1731 0.3280 0.3708; neighbours 1 P at 1.52 Å, 1 Sn at 1.98 Å, 1 Na at 2.93 Å
O ×4 at 0.0553 0.5957 0.3515; neighbours 1 P at 1.54 Å, 1 Sn at 2.02 Å, 1 Na at 2.48 Å
O ×4 at 0.4128 0.5641 0.4109; neighbours 1 Si at 1.61 Å, 1 Ga at 1.90 Å, 2 Na at 2.28–2.38 Å
O ×4 at 0.0860 0.1037 0.4150; neighbours 1 P at 1.51 Å, 1 Ga at 2.02 Å, 2 Na at 2.34–2.44 Å
O ×4 at 0.0176 0.8183 0.4201; neighbours 1 P at 1.53 Å, 1 Ga at 2.19 Å, 3 Na at 2.35–2.50 Å
O ×4 at 0.1008 0.9474 0.5878; neighbours 1 P at 1.54 Å, 1 Sn at 2.06 Å, 2 Na at 2.38–2.50 Å
O ×4 at 0.4179 0.4118 0.5851; neighbours 1 Si at 1.63 Å, 1 Sn at 1.97 Å, 2 Na at 2.40–2.44 Å
O ×4 at 0.4875 0.6876 0.5908; neighbours 1 P at 1.56 Å, 1 Sn at 2.11 Å, 3 Na at 2.43–2.55 Å
O ×4 at 0.2432 0.0639 0.7452; neighbours 1 Si at 1.61 Å, 1 Ga at 1.91 Å, 2 Na at 2.36–2.44 Å
O ×4 at 0.4174 0.1077 0.7480; neighbours 1 P at 1.53 Å, 1 Ga at 2.13 Å, 3 Na at 2.36–2.51 Å
O ×4 at 0.3514 0.8221 0.7431; neighbours 1 P at 1.52 Å, 1 Ga at 2.04 Å, 2 Na at 2.31–2.45 Å
O ×4 at 0.4272 0.9181 0.9181; neighbours 1 P at 1.54 Å, 1 Sn at 2.04 Å, 2 Na at 2.43–2.48 Å
O ×4 at 0.2499 0.8860 0.9168; neighbours 1 P at 1.56 Å, 1 Sn at 2.11 Å, 3 Na at 2.43–2.50 Å
O ×4 at 0.3240 0.1668 0.9206; neighbours 1 Si at 1.63 Å, 1 Sn at 1.98 Å, 2 Na at 2.38–2.46 Å
O ×4 at 0.0708 0.5674 0.0802; neighbours 1 P at 1.51 Å, 1 Ga at 2.09 Å, 2 Na at 2.40–2.43 Å
O ×4 at 0.2457 0.5894 0.0832; neighbours 1 Si at 1.63 Å, 1 Ga at 1.95 Å, 3 Na at 2.32–2.49 Å
O ×4 at 0.1710 0.3132 0.0730; neighbours 1 P at 1.51 Å, 1 Ga at 2.04 Å, 2 Na at 2.31–2.47 Å
O ×4 at 0.2593 0.4145 0.2572; neighbours 1 P at 1.54 Å, 1 Sn at 2.05 Å, 2 Na at 2.54–2.59 Å
O ×4 at 0.0812 0.3961 0.2559; neighbours 1 P at 1.54 Å, 1 Sn at 2.05 Å, 2 Na at 2.37–2.45 Å
O ×4 at 0.1584 0.6725 0.2502; neighbours 1 Si at 1.66 Å, 1 Sn at 2.02 Å, 3 Na at 2.37–2.69 Å
Volume 239.4 Å³ per formula unit, formation energy −1152 kcal/mol

* * *

Crystal structures (±3 kJ/mol per atom)

Na3GaSnSiP2O12
Space group Cc (No. 9), 80 atoms in the conventional cell
Cell: a = 15.338 Å, b = 8.700 Å, c = 9.106 Å, β = 126.34 °
Na ×4 at 0.2572 0.2645 0.5261; neighbours 6 O at 2.29–2.80 Å
Na ×4 at 0.0088 0.3720 0.2592; neighbours 8 O at 2.35–2.81 Å
Na ×4 at 0.6668 0.5634 0.1233; neighbours 8 O at 2.29–3.02 Å
Ga ×4 at 0.1037 0.2768 0.6686; neighbours 5 O at 1.79–2.03 Å
Si ×4 at 0.1431 0.5937 0.5462; neighbours 4 O at 1.60–1.63 Å
Sn ×4 at 0.3988 0.7475 0.8522; neighbours 6 O at 1.96–2.09 Å
P ×4 at 0.0055 0.0261 0.2231; neighbours 4 O at 1.51–1.55 Å
P ×4 at 0.3531 0.1022 0.9568; neighbours 4 O at 1.52–1.56 Å
O ×4 at 0.1495 0.4093 0.5692; neighbours 1 Si at 1.61 Å, 1 Ga at 1.84 Å, 2 Na at 2.29–2.35 Å
O ×4 at 0.3418 0.9241 0.9305; neighbours 1 P at 1.56 Å, 1 Sn at 2.09 Å, 3 Na at 2.48–2.58 Å
O ×4 at 0.9508 0.9311 0.2884; neighbours 1 P at 1.53 Å, 1 Sn at 1.98 Å, 1 Na at 2.88 Å
O ×4 at 0.0478 0.9223 0.1423; neighbours 1 P at 1.53 Å, 1 Ga at 1.88 Å, 1 Na at 2.29 Å
O ×4 at 0.2502 0.1725 0.7922; neighbours 1 P at 1.52 Å, 1 Ga at 2.03 Å, 2 Na at 2.43–2.61 Å
O ×4 at 0.2465 0.6856 0.7121; neighbours 1 Si at 1.61 Å, 1 Sn at 1.96 Å, 2 Na at 2.40–2.80 Å
O ×4 at 0.8658 0.6223 0.1372; neighbours 1 P at 1.54 Å, 1 Sn at 2.05 Å, 2 Na at 2.81–3.02 Å
O ×4 at 0.1202 0.6170 0.3522; neighbours 1 Si at 1.60 Å, 1 Ga at 1.79 Å, 1 Na at 2.54 Å
O ×4 at 0.4506 0.1587 0.9679; neighbours 1 P at 1.52 Å, 1 Ga at 2.02 Å, 1 Na at 2.55 Å
O ×4 at 0.0448 0.6723 0.5413; neighbours 1 Si at 1.63 Å, 1 Sn at 1.97 Å, 2 Na at 2.39–2.77 Å
O ×4 at 0.0977 0.1189 0.3792; neighbours 1 P at 1.51 Å, 3 Na at 2.35–2.48 Å
O ×4 at 0.9172 0.1349 0.0722; neighbours 1 P at 1.55 Å, 1 Sn at 2.09 Å, 2 Na at 2.40–2.51 Å
Volume 244.7 Å³ per formula unit, formation energy -4821 kJ/mol

Na5Ga2Sn2SiP5O24
Space group P1 (No. 1), 117 atoms in the conventional cell
Cell: a = 8.665 Å, b = 8.671 Å, c = 21.686 Å, α = 90.14 °, β = 90.09 °, γ = 119.89 °
Na: neighbours 6 to 8 O at 2.26–3.05 Å
Ga: neighbours 6 O at 1.86–2.10 Å
Si: neighbours 4 O at 1.59–1.64 Å
Sn: neighbours 6 O at 1.94–2.10 Å
P: neighbours 4 O at 1.50–1.56 Å
O: neighbours 0 to 1 P at 1.50–1.56 Å, 0 to 1 Ga at 1.86–2.10 Å, 0 to 3 Na at 2.26–3.05 Å, 0 to 1 Sn at 1.94–2.10 Å, 0 to 1 Si at 1.59–1.64 Å
Volume 470.9 Å³ per formula unit, formation energy -9305 kJ/mol

* * *

Polymorphs of Ca3Ga2Sn3O12 (±7 meV/atom)

a) I4_1/acd, 253.0 Å³ per formula unit, relative energy 0 meV/atom
   Ca: 8 O at 2.39–2.57 Å
   Ca: 8 O at 2.43–2.57 Å
   Ga: 4 O at 1.85 Å
   Sn: 6 O at 2.04–2.06 Å
   Sn: 4 O at 1.93 Å
   O: 2 Sn at 1.93–2.06 Å, 2 Ca at 2.39–2.47 Å
   O: 1 Ga at 1.85 Å, 1 Sn at 2.04 Å, 2 Ca at 2.43–2.57 Å
   O: 1 Ga at 1.85 Å, 1 Sn at 2.04 Å, 2 Ca at 2.44–2.57 Å
b) Ia-3d, 254.7 Å³ per formula unit, relative energy 116 meV/atom
   Ca: 8 O at 2.43–2.53 Å
   Ga: 6 O at 1.99 Å
   Sn: 4 O at 1.94 Å
   O: 1 Sn at 1.94 Å, 1 Ga at 1.99 Å, 2 Ca at 2.43–2.53 Å

* * *

Polymorphs of SrGa2Si2O8 (±2 kcal/mol)

a) P2_1/c, 177.8 Å³ per formula unit, relative energy 0.0 kcal/mol; a = 8.369 Å, b = 9.466 Å, c = 8.978 Å, β = 90.7 °
   Sr: 8 O at 2.56–3.33 Å
   Ga: 4 O at 1.80–1.84 Å
   Si: 4 O at 1.61–1.64 Å
   O: 1 Si at 1.61–1.64 Å, 1 Ga at 1.80–1.84 Å, 0 to 2 Sr at 2.56–3.33 Å
b) C2/c, 180.7 Å³ per formula unit, relative energy 5.9 kcal/mol; a = 13.196 Å, b = 13.128 Å, c = 8.470 Å, β = 99.9 °
   Sr: 9 O at 2.43–3.33 Å
   Ga: 4 O at 1.79–1.84 Å
   Si: 4 O at 1.60–1.64 Å
   O: 1 Si at 1.60–1.64 Å, 1 Ga at 1.79–1.84 Å, 1 to 2 Sr at 2.43–3.33 Å

* * *

Crystal structures (±1.5 kcal/mol per atom)

### SrGa2O4
Space group P2_1/c (No. 14), 56 atoms in the conventional cell
Cell: a = 8.072 Å, b = 10.722 Å, c = 11.951 Å, β = 130.98 °
Sr ×4 at 0.2195 0.1082 0.7255
Sr ×4 at 0.2044 0.8467 0.1998
Ga ×4 at 0.4015 0.3649 0.5931
Ga ×4 at 0.6515 0.3626 0.9324
Ga ×4 at 0.2582 0.1136 0.4298
Ga ×4 at 0.8323 0.1140 0.0949
O ×4 at 0.8949 0.2584 0.0457
O ×4 at 0.5369 0.7182 0.2483
O ×4 at 0.2448 0.4807 0.0529
O ×4 at 0.6846 0.4739 0.4206
O ×4 at 0.6849 0.1171 0.1639
O ×4 at 0.5478 0.3653 0.0282
O ×4 at 0.0823 0.0343 0.2502
O ×4 at 0.8154 0.7832 0.0841
Volume 97.6 Å³ per formula unit, formation energy -423 kcal/mol

---

### LiCr4O12
Space group Cc (No. 9), 136 atoms in the conventional cell
Cell: a = 11.495 Å, b = 12.099 Å, c = 14.444 Å, β = 105.62 °
Li ×4 at 0.3878 0.6531 0.0033
Li ×4 at 0.4372 0.8688 0.5472
Cr ×4 at 0.5332 0.4990 0.3651
Cr ×4 at 0.3723 0.8611 0.8272
Cr ×4 at 0.7020 0.2652 0.6225
Cr ×4 at 0.6572 0.1279 0.3344
Cr ×4 at 0.7243 0.9869 0.6466
Cr ×4 at 0.5926 0.6227 0.6753
Cr ×4 at 0.5377 0.7833 0.3570
Cr ×4 at 0.3629 0.8799 0.1495
O ×4 at 0.5633 0.2928 0.5706
O ×4 at 0.8965 0.7542 0.3826
O ×4 at 0.0154 0.9246 0.2595
O ×4 at 0.6535 0.4641 0.4406
O ×4 at 0.3790 0.9997 0.6087
O ×4 at 0.2488 0.8535 0.7299
O ×4 at 0.2950 0.7841 0.5593
O ×4 at 0.3514 0.0463 0.3980
O ×4 at 0.8329 0.0478 0.1033
O ×4 at 0.7251 0.1249 0.6702
O ×4 at 0.5027 0.8969 0.7895
O ×4 at 0.6774 0.2554 0.3562
O ×4 at 0.7049 0.9353 0.9331
O ×4 at 0.5993 0.9526 0.5733
O ×4 at 0.7407 0.9136 0.7547
O ×4 at 0.5473 0.7450 0.6410
O ×4 at 0.9230 0.0291 0.9085
O ×4 at 0.4447 0.8110 0.4185
O ×4 at 0.5534 0.4570 0.0859
O ×4 at 0.4985 0.8467 0.2480
O ×4 at 0.6685 0.8244 0.4135
O ×4 at 0.2465 0.8796 0.2149
O ×4 at 0.0392 0.8606 0.8395
O ×4 at 0.8351 0.7188 0.5727
Volume 241.8 Å³ per formula unit, formation energy -642 kcal/mol

---

### AgBiS2
Space group P1 (No. 1), 4 atoms in the conventional cell
Cell: a = 3.943 Å, b = 3.967 Å, c = 5.775 Å, α = 88.96 °, β = 89.79 °, γ = 89.90 °
Ag ×1 at 0.4944 0.4791 0.9734
Bi ×1 at 0.0002 0.9957 0.4672
S ×1 at 0.9993 0.9976 0.0381
S ×1 at 0.5062 0.5276 0.5212
Volume 90.3 Å³ per formula unit, formation energy -17 kcal/mol

---

### AcN
Space group P6_3mc (No. 186), 4 atoms in the conventional cell
Cell: a = 4.288 Å, c = 6.106 Å
Ac ×2 at 0.6667 0.3333 0.4798
N ×2 at 0.6667 0.3333 0.8952
Volume 48.6 Å³ per formula unit, formation energy -54 kcal/mol

---

### Tb14Ag51
Space group P-6 (No. 174), 65 atoms in the conventional cell
Cell: a = 12.574 Å, c = 9.266 Å
Tb ×3 at 0.4668 0.1388 0.5000
Tb ×3 at 0.5285 0.8593 0.5000
Tb ×3 at 0.1125 0.3809 0.0000
Tb ×3 at 0.8851 0.5999 0.0000
Tb ×2 at 0.0000 0.0000 0.3078
Ag ×6 at 0.1046 0.4362 0.3311
Ag ×6 at 0.8948 0.5588 0.3324
Ag ×6 at 0.4907 0.1151 0.1533
Ag ×6 at 0.5022 0.8849 0.1517
Ag ×3 at 0.0576 0.2365 0.5000
Ag ×3 at 0.9403 0.7596 0.5000
Ag ×1 at 0.6667 0.3333 0.0000
Ag ×1 at 0.3333 0.6667 0.0000
Ag ×6 at 0.1952 0.2708 0.2420
Ag ×6 at 0.8132 0.7382 0.2304
Ag ×2 at 0.6667 0.3333 0.2992
Ag ×2 at 0.3333 0.6667 0.2986
Ag ×3 at 0.1309 0.1212 0.0000
Volume 1268.6 Å³ per formula unit, formation energy -317 kcal/mol
Same arrangement of atoms: Y14Ag51, Ho14Ag51

---

### K2SnBr6
Space group Fm-3m (No. 225), 36 atoms in the conventional cell
Cell: a = 10.434 Å
K ×8 at 0.7500 0.7500 0.2500
Sn ×4 at 0.0000 0.5000 0.0000
Br ×24 at 0.0000 0.0000 0.7475
Volume 283.9 Å³ per formula unit, formation energy -280 kcal/mol
Same arrangement of atoms: K2SnF6, Rb2VCl6, Mg2OsH6, K2PtBr6

* * *

Polymorphs of Sr4MgMn2Ga2O11 (±13 kJ/mol)

1) P1, 259.2 Å³ per formula unit, relative energy 18.4 kJ/mol; a = 5.566 Å, b = 6.369 Å, c = 8.318 Å, α = 68.6 °, β = 70.8 °, γ = 84.5 °
   Sr: 8 to 9 O at 2.37–3.08 Å
   Mg: 5 O at 1.92–2.08 Å
   Mn: 5 to 6 O at 1.88–2.40 Å
   Ga: 4 to 5 O at 1.84–2.10 Å
   O: 0 to 2 Ga at 1.84–2.10 Å, 0 to 1 Mg at 1.92–2.08 Å, 0 to 2 Mn at 1.88–2.40 Å, 3 Sr at 2.37–3.08 Å

2) P1, 281.9 Å³ per formula unit, relative energy 28.9 kJ/mol; a = 5.363 Å, b = 5.519 Å, c = 9.942 Å, α = 77.4 °, β = 79.2 °, γ = 86.0 °
   Sr: 7 to 8 O at 2.38–3.36 Å
   Mg: 5 O at 1.97–2.04 Å
   Mn: 5 O at 1.85–2.67 Å
   Ga: 4 O at 1.78–1.91 Å
   O: 0 to 2 Mn at 1.85–2.67 Å, 0 to 1 Mg at 1.97–2.04 Å, 1 to 4 Sr at 2.38–3.36 Å, 0 to 2 Ga at 1.78–1.91 Å

3) C2, 263.7 Å³ per formula unit, relative energy 123.8 kJ/mol; a = 8.074 Å, b = 8.354 Å, c = 8.750 Å, β = 116.7 °
   Sr: 7 to 9 O at 2.49–3.36 Å
   Mg: 6 O at 2.01–2.25 Å
   Mn: 6 O at 1.93–2.63 Å
   Ga: 4 O at 1.83–1.86 Å
   O: 0 to 2 Ga at 1.83–1.86 Å, 0 to 1 Mg at 2.01–2.25 Å, 2 to 4 Sr at 2.49–3.36 Å, 0 to 2 Mn at 1.93–2.63 Å

4) P1, 254.9 Å³ per formula unit, relative energy 0.0 kJ/mol; a = 5.755 Å, b = 5.804 Å, c = 8.586 Å, α = 104.5 °, β = 108.1 °, γ = 99.2 °
   Sr: 9 to 10 O at 2.43–3.34 Å
   Mg: 5 O at 1.95–2.04 Å
   Mn: 5 O at 1.91–2.16 Å
   Ga: 5 O at 1.86–2.10 Å
   O: 0 to 2 Ga at 1.86–2.10 Å, 0 to 2 Mn at 1.91–2.16 Å, 2 to 4 Sr at 2.43–3.34 Å, 0 to 1 Mg at 1.95–2.04 Å